## Mixtures of solids and their lowest-energy products at 0 K (calculated)

MnO2 + 2 Mg = Mn + 2 MgO   -677 ± 10 kJ/mol
2 H2Se + Re = 2 H2 + ReSe2   -132 ± 40 kJ/mol

* * *

3 MnO + 2 Sm ⟶ 3 Mn + Sm2O3
Formation energies (eV): MnO -4.084; Sm 0.000; Mn 0.000; Sm2O3 -18.840.
ΔE = 3×(0.000) + 1×(-18.840) − 3×(-4.084) − 2×(0.000) ≈ -6.59 ± 0.16 eV

Li2S + Tl2S: no products of lower energy found

EuSe + Sr ⟶ Eu + SrSe
Formation energies (eV): EuSe -4.73; Sr 0.00; Eu 0.00; SrSe -4.76.
ΔE = 1×(0.00) + 1×(-4.76) − 1×(-4.73) − 1×(0.00) = -0.03 ± 0.12 eV

* * *

## Mn oxides (±0.7 kcal/mol per atom of the compound)

compound  O per Mn  formation energy per Mn (kcal/mol)  formation energy per O (kcal/mol)
MnO       1.00      -94                                 -94
Mn3O4     1.33      -113                                -85
Mn2O3     1.50      -118                                -79
Mn5O8     1.60      -119                                -75
MnO2      2.00      -127                                -63

6 MnO + O2 → 2 Mn3O4: -112 ± 6 kcal/mol, or -56 per O
10 Mn2O3 + O2 → 4 Mn5O8: -31 ± 18 kcal/mol, or -16 per O
Mn5O8 + O2 → 5 MnO2: -37 ± 7 kcal/mol, or -18 per O

* * *

## Average Zn voltages between lowest structures, 0 K (±0.13 V)

composition without Zn,step,Zn per unit of it,voltage against Zn metal (V)
MnPO4,MnPO4 to ZnMn2P2O8,0 to 0.5,1.42
MnP2O7,MnP2O7 to ZnMnP2O7,0 to 1,2.23
Mn2O3,Mn2O3 to ZnMn4O6,0 to 0.5,0.76

* * *

## Mixtures of solids and their lowest-energy products at 0 K

MnO + Sr = Mn + SrO   -48 ± 1.4 kcal/mol
GaF3 + WF6: no products of lower energy found
LuBr3 + NiBr2: no products of lower energy found

* * *

MnO2 + ThO2: no products of lower energy found
2 HCl + 2 Rb = H2 + 2 RbCl   -6.56 ± 0.3 eV
Tm2Se3 + Nd2Se3: no products of lower energy found

* * *

## Median bond lengths in relaxed crystals

bond      neighbours  average length, median (Å)  average length, middle 80% (Å)  crystals  example
Mn(IV)–O  6           1.90                        1.87–1.93                       147       MnO2
Tc(IV)–O  6           2.00                        1.97–2.02                       9         Sr2TcO4
Re(IV)–O  6           2.01                        1.96–2.06                       5         SrReO3

* * *

## Average Na voltages between lowest structures, 0 K (±0.15 V)

composition without Na  step                           Na per unit of it  voltage against Na metal (V)
MnBO3                   MnBO3 to NaMnBO3               0 to 1             2.35
MnCAsO7                 NaMnCAsO7 to Na2MnCAsO7        1 to 2             4.13
MnCAsO7                 Na2MnCAsO7 to Na3MnCAsO7       2 to 3             3.38
MnCPO7                  NaMnCPO7 to Na2MnCPO7          1 to 2             4.13
MnCPO7                  Na2MnCPO7 to Na5Mn2C2P2O14     2 to 2.5           3.47
MnCPO7                  Na5Mn2C2P2O14 to Na3MnCPO7     2.5 to 3           3.44
MnFeP2O8                MnFeP2O8 to NaMnFeP2O8         0 to 1             4.18
MnFe2P3O12              MnFe2P3O12 to Na7Mn4Fe8P12O48  0 to 1.75          3.84
MnO2                    MnO2 to NaMn8O16               0 to 0.12          3.39
MnO2                    NaMn8O16 to NaMn4O8            0.12 to 0.25       3.25
MnO2                    NaMn4O8 to NaMn2O4             0.25 to 0.5        3.05
MnO2                    NaMn2O4 to NaMnO2              0.5 to 1           2.42
MnO2                    NaMnO2 to Na2MnO2              1 to 2             0.27

* * *

## Average Na voltages between lowest structures, 0 K (±0.14 V)

- MnP3O9: step MnP3O9 to NaMnP3O9, Na per unit of it 0 to 1, voltage against Na metal 4.16 V
- MnSi2O6: step NaMnSi2O6 to Na2MnSi2O6, Na per unit of it 1 to 2, voltage against Na metal 2.17 V
- MnVO4: step MnVO4 to NaMnVO4, Na per unit of it 0 to 1, voltage against Na metal 3.08 V

* * *

## Relaxed crystal structures (±0.03 eV per atom)

### Mn2O3
Space group P1 (No. 1), 80 atoms in the conventional cell
Cell: a = 9.459 Å, b = 10.232 Å, c = 11.723 Å, α = 111.80 °, β = 106.18 °, γ = 102.76 °
Mn: neighbours 4 to 6 O at 1.76–2.68 Å, 0 to 2 Mn at 2.64–2.80 Å
O: neighbours 2 to 5 Mn at 1.76–2.68 Å, 0 to 1 O at 1.44–1.49 Å
Volume 58.9 Å³ per formula unit, formation energy -8.56 eV per formula unit

---

### Mn8O17
Space group P-1 (No. 2), 25 atoms in the conventional cell
Cell: a = 5.704 Å, b = 7.016 Å, c = 7.021 Å, α = 87.66 °, β = 78.28 °, γ = 78.27 °
Mn ×2 at 0.9241 0.4849 0.8191; neighbours 6 O at 1.88–1.90 Å
Mn ×2 at 0.4240 0.4847 0.8191; neighbours 6 O at 1.87–1.90 Å
Mn ×2 at 0.3336 0.1810 0.4845; neighbours 6 O at 1.87–1.90 Å
Mn ×2 at 0.8336 0.1809 0.4848; neighbours 6 O at 1.88–1.90 Å
O ×2 at 0.5210 0.2943 0.6210; neighbours 3 Mn at 1.88 Å
O ×2 at 0.0214 0.2943 0.6209; neighbours 3 Mn at 1.87 Å
O ×2 at 0.8316 0.3787 0.2939; neighbours 3 Mn at 1.87 Å
O ×2 at 0.3320 0.3788 0.2940; neighbours 3 Mn at 1.88 Å
O ×2 at 0.8282 0.6413 0.0478; neighbours 3 Mn at 1.90 Å
O ×2 at 0.3273 0.6410 0.0478; neighbours 3 Mn at 1.90 Å
O ×2 at 0.8521 0.9523 0.6413; neighbours 3 Mn at 1.90 Å
O ×2 at 0.3512 0.9524 0.6409; neighbours 3 Mn at 1.90 Å
O ×1 at 0.5000 0.0000 0.0000
Volume 269.4 Å³ per formula unit, formation energy -41.00 eV per formula unit

---

### MnO2
Space group Fd-3m (No. 227), 48 atoms in the conventional cell, origin choice 2
Cell: a = 8.014 Å
Mn ×16 at 0.2500 0.5000 0.2500; neighbours 6 O at 1.90 Å
O ×32 at 0.2633 0.4867 0.4867; neighbours 3 Mn at 1.90 Å
Volume 32.2 Å³ per formula unit, formation energy -5.27 eV per formula unit